Relaxed crystal structures (computed, from a machine-learned potential, ±0.05 eV/atom)

### NaAgN2O4
Space group F222 (No. 22), 64 atoms in the conventional cell
Cell: a = 7.818 Å, b = 10.585 Å, c = 10.870 Å
Na ×4 at 0.7500 0.2500 0.7500; neighbours 4 O at 2.34 Å
Na ×4 at 0.0000 0.0000 0.5000; neighbours 8 O at 2.45–2.66 Å
Ag ×4 at 0.7500 0.7500 0.7500; neighbours 4 O at 2.41 Å
Ag ×4 at 0.0000 0.0000 0.0000; neighbours 2 N at 2.19 Å
N ×8 at 0.7500 0.4810 0.7500; neighbours 2 O at 1.25 Å
N ×8 at 0.0000 0.7073 0.5000; neighbours 2 O at 1.25 Å, 1 Ag at 2.19 Å
O ×16 at 0.4483 0.7694 0.9100; neighbours 1 N at 1.25 Å, 2 Na at 2.34–2.66 Å
O ×16 at 0.2186 0.0451 0.6557; neighbours 1 N at 1.25 Å, 1 Ag at 2.41 Å, 1 Na at 2.45 Å
Volume 112.5 Å³ per formula unit, formation energy -0.537 eV/atom

---

### AgNbN2
Space group Pbca (No. 61), 64 atoms in the conventional cell
Cell: a = 5.740 Å, b = 11.468 Å, c = 14.549 Å
Nb ×8 at 0.1433 0.0359 0.3151; neighbours 4 N at 1.93–1.95 Å
Nb ×8 at 0.2709 0.2869 0.4388; neighbours 4 N at 1.92–1.96 Å
Ag ×8 at 0.6968 0.9976 0.4331; neighbours 3 N at 2.19–2.49 Å
Ag ×8 at 0.7665 0.2816 0.3088; neighbours 4 N at 2.31–2.45 Å
N ×8 at 0.5999 0.2597 0.4536; neighbours 2 Nb at 1.92 Å, 1 Ag at 2.33 Å
N ×8 at 0.2268 0.4545 0.4195; neighbours 2 Nb at 1.93–1.96 Å, 2 Ag at 2.22–2.49 Å
N ×8 at 0.1587 0.2029 0.3313; neighbours 2 Nb at 1.93 Å, 2 Ag at 2.31–2.45 Å
N ×8 at 0.1758 0.4878 0.2085; neighbours 2 Nb at 1.94 Å, 2 Ag at 2.19–2.43 Å
Volume 59.9 Å³ per formula unit, formation energy -0.209 eV/atom

---

### AgN3O6
Space group P2_1/c (No. 14), 40 atoms in the conventional cell
Cell: a = 8.259 Å, b = 4.821 Å, c = 14.701 Å, β = 91.43 °
Ag ×4 at 0.7141 0.5768 0.7316; neighbours 5 O at 2.14–2.74 Å
N ×4 at 0.8210 0.0469 0.5365
N ×4 at 0.4771 0.4845 0.6170; neighbours 3 O at 1.20–1.28 Å
N ×4 at 0.1148 0.6135 0.6880; neighbours 3 O at 1.21–1.27 Å
O ×4 at 0.5329 0.2918 0.6687; neighbours 1 N at 1.28 Å, 2 Ag at 2.22–2.74 Å
O ×4 at 0.5481 0.7193 0.6279; neighbours 1 N at 1.28 Å, 1 Ag at 2.14 Å
O ×4 at 0.3671 0.4507 0.5636; neighbours 1 N at 1.20 Å
O ×4 at 0.1237 0.8741 0.6744; neighbours 1 N at 1.27 Å, 1 Ag at 2.14 Å
O ×4 at 0.2207 0.5110 0.7423; neighbours 1 N at 1.27 Å, 1 Ag at 2.19 Å
O ×4 at 0.0096 0.4759 0.6509; neighbours 1 N at 1.21 Å
Volume 146.3 Å³ per formula unit, formation energy 0.378 eV/atom

---

### AgN3O4
Space group Pbca (No. 61), 64 atoms in the conventional cell
Cell: a = 5.669 Å, b = 9.705 Å, c = 13.865 Å
Ag ×8 at 0.0764 0.9013 0.6410; neighbours 1 N at 2.29 Å, 5 O at 2.53–2.75 Å
N ×8 at 0.4081 0.9088 0.3017; neighbours 2 O at 1.24 Å, 1 N at 1.35 Å
N ×8 at 0.3460 0.8568 0.4621; neighbours 2 O at 1.22 Å, 1 N at 1.38 Å
N ×8 at 0.4058 0.8118 0.3711; neighbours 2 N at 1.35–1.38 Å, 1 Ag at 2.29 Å
O ×8 at 0.9120 0.6381 0.7815; neighbours 1 N at 1.24 Å, 1 Ag at 2.54 Å
O ×8 at 0.1079 0.2268 0.0253; neighbours 1 N at 1.22 Å, 1 Ag at 2.71 Å
O ×8 at 0.2606 0.0348 0.9775; neighbours 1 N at 1.23 Å, 2 Ag at 2.53–2.75 Å
O ×8 at 0.0821 0.5341 0.3177; neighbours 1 N at 1.24 Å, 1 Ag at 2.53 Å
Volume 95.4 Å³ per formula unit, formation energy 0.103 eV/atom

---

### AgNO2
Space group C2 (No. 5), 8 atoms in the conventional cell
Cell: a = 7.026 Å, b = 5.146 Å, c = 3.357 Å, β = 116.91 °
Ag ×2 at 0.0000 0.2448 0.0000; neighbours 1 N at 2.29 Å, 6 O at 2.42–2.71 Å
N ×2 at 0.0000 0.6898 0.0000; neighbours 2 O at 1.25 Å, 1 Ag at 2.29 Å
O ×4 at 0.8324 0.8207 0.8201; neighbours 1 N at 1.25 Å, 3 Ag at 2.42–2.71 Å
Volume 54.1 Å³ per formula unit, formation energy -0.127 eV/atom

---

### AgN3O3
Space group P1 (No. 1), 28 atoms in the conventional cell
Cell: a = 6.919 Å, b = 7.809 Å, c = 8.697 Å, α = 91.81 °, β = 94.74 °, γ = 92.73 °
Ag ×1 at 0.4994 0.3963 0.5629; neighbours 6 O at 2.34–2.75 Å
Ag ×1 at 0.9279 0.0885 0.8506; neighbours 4 O at 2.27–2.74 Å
Ag ×1 at 0.5422 0.6995 0.0502; neighbours 4 O at 2.32–2.63 Å, 1 N at 2.80 Å
Ag ×1 at 0.0574 0.8675 0.3730; neighbours 5 O at 2.32–2.74 Å
N ×1 at 0.2744 0.2849 0.0483; neighbours 1 N at 1.10 Å
N ×1 at 0.2672 0.4230 0.0300; neighbours 1 N at 1.10 Å, 1 Ag at 2.80 Å
N ×1 at 0.4613 0.8465 0.6330; neighbours 1 N at 1.10 Å
N ×1 at 0.5801 0.9085 0.7097; neighbours 1 N at 1.10 Å
N ×1 at 0.0207 0.3884 0.3260; neighbours 1 N at 1.10 Å
N ×1 at 0.1037 0.5052 0.3713; neighbours 1 N at 1.10 Å
N ×1 at 0.6354 0.0921 0.1814; neighbours 1 N at 1.10 Å
N ×1 at 0.6443 0.1447 0.3005; neighbours 1 N at 1.10 Å
N ×1 at 0.7034 0.4137 0.8696; neighbours 3 O at 1.22–1.27 Å
N ×1 at 0.1810 0.8824 0.0564; neighbours 3 O at 1.23–1.26 Å
N ×1 at 0.6888 0.6449 0.3753; neighbours 3 O at 1.23–1.27 Å
N ×1 at 0.1767 0.1492 0.5928; neighbours 3 O at 1.24–1.27 Å
O ×1 at 0.5909 0.5318 0.8337; neighbours 1 N at 1.27 Å, 2 Ag at 2.32–2.57 Å
O ×1 at 0.2633 0.8178 0.1744; neighbours 1 N at 1.26 Å, 2 Ag at 2.36–2.49 Å
O ×1 at 0.7510 0.7415 0.2734; neighbours 1 N at 1.27 Å, 2 Ag at 2.33–2.38 Å
O ×1 at 0.0416 0.0341 0.5968; neighbours 1 N at 1.27 Å, 2 Ag at 2.32–2.44 Å
O ×1 at 0.7218 0.2983 0.7664; neighbours 1 N at 1.27 Å, 2 Ag at 2.32–2.42 Å
O ×1 at 0.2580 0.8795 0.9333; neighbours 1 N at 1.23 Å, 1 Ag at 2.63 Å
O ×1 at 0.7754 0.6456 0.5049; neighbours 1 N at 1.23 Å, 1 Ag at 2.75 Å
O ×1 at 0.2047 0.2598 0.6987; neighbours 1 N at 1.24 Å, 2 Ag at 2.64–2.74 Å
O ×1 at 0.0203 0.9492 0.0684; neighbours 1 N at 1.26 Å, 2 Ag at 2.27–2.74 Å
O ×1 at 0.7899 0.4094 0.9980; neighbours 1 N at 1.22 Å
O ×1 at 0.2797 0.1482 0.4813; neighbours 1 N at 1.25 Å, 2 Ag at 2.45–2.71 Å
O ×1 at 0.5395 0.5497 0.3398; neighbours 1 N at 1.25 Å, 1 Ag at 2.34 Å
Volume 116.9 Å³ per formula unit, formation energy -0.178 eV/atom

---

### Ag7NO8
Space group Fm-3m (No. 225), 64 atoms in the conventional cell
Cell: a = 9.741 Å
Ag ×4 at 0.5000 0.5000 0.0000; neighbours 8 O at 2.31 Å
Ag ×24 at 0.7809 0.0000 0.5000; neighbours 1 N at 2.13 Å, 4 O at 2.35 Å
N ×4 at 0.0000 0.0000 0.5000; neighbours 6 Ag at 2.13 Å
O ×32 at 0.8628 0.8628 0.1372; neighbours 4 Ag at 2.31–2.35 Å
Volume 231.1 Å³ per formula unit, formation energy 0.942 eV/atom

---

### AgNO3
Space group R3c (No. 161), 30 atoms in the conventional cell
Cell: a = 5.148 Å, c = 16.144 Å
Ag ×6 at 0.6667 0.3333 0.3282; neighbours 6 O at 2.40–2.62 Å
N ×6 at 0.6667 0.3333 0.1122; neighbours 3 O at 1.25 Å
O ×18 at 0.0733 0.2715 0.2798; neighbours 1 N at 1.25 Å, 2 Ag at 2.40–2.62 Å
Volume 61.7 Å³ per formula unit, formation energy -0.282 eV/atom